Crystal structure (computed, ±0.7 kcal/mol per atom)

### CsAuCl3
Space group I4/mmm (No. 139), 20 atoms in the conventional cell
Cell: a = 7.392 Å, c = 10.761 Å
Cs ×4 at 0.5000 0.0000 0.2500; neighbours 12 Cl at 3.72–3.76 Å
Au ×2 at 0.5000 0.5000 0.0000; neighbours 6 Cl at 2.29–2.92 Å
Au ×2 at 0.5000 0.5000 0.5000; neighbours 4 Cl at 2.30 Å
Cl ×4 at 0.0000 0.0000 0.2875; neighbours 1 Au at 2.29 Å, 4 Cs at 3.72 Å
Cl ×8 at 0.2795 0.2795 0.5000; neighbours 2 Au at 2.30–2.92 Å, 4 Cs at 3.76 Å
Volume 147.0 Å³ per formula unit, formation energy -138 kcal/mol
Same arrangement of atoms: CsAuBr3